Mg6CuZn polymorphs (calculated, ±1.2 kcal/mol)

1) Amm2, 155.8 Å³ per formula unit, energy above the lowest 0.0 kcal/mol; a = 4.858 Å, b = 6.142 Å, c = 10.439 Å
   Mg (0.000, 0.262, 0.094): 2 Cu at 2.92 Å, 8 Mg at 2.92–3.22 Å, 2 Zn at 2.92–3.13 Å
   Mg (0.000, 0.500, 0.837): 10 Mg at 2.99–3.06 Å, 2 Zn at 3.07 Å
   Mg (0.500, 0.242, 0.907): 2 Zn at 2.94 Å, 2 Cu at 2.97–3.09 Å, 8 Mg at 2.98–3.17 Å
   Mg (0.500, 0.500, 0.662): 10 Mg at 3.00–3.05 Å, 2 Cu at 3.07 Å
   Zn (0.000, 0.500, 0.337): 10 Mg at 2.92–3.13 Å, 2 Cu at 3.04 Å
   Cu (0.500, 0.500, 0.161): 10 Mg at 2.92–3.09 Å, 2 Zn at 3.04 Å

2) Amm2, 155.8 Å³ per formula unit, energy above the lowest 0.1 kcal/mol; a = 4.791 Å, b = 6.245 Å, c = 10.416 Å
   Mg (0.000, 0.750, 0.087): 2 Cu at 2.98–3.09 Å, 8 Mg at 2.99–3.13 Å, 2 Zn at 3.01–3.06 Å
   Mg (0.500, 0.745, 0.910): 8 Mg at 2.93–3.18 Å, 2 Cu at 2.96 Å, 2 Zn at 2.98 Å
   Mg (0.500, 0.500, 0.169): 2 Zn at 2.95 Å, 10 Mg at 2.97–3.12 Å
   Mg (0.500, 0.500, 0.671): 2 Cu at 2.92 Å, 10 Mg at 2.93–3.14 Å
   Zn (0.000, 0.500, 0.334): 10 Mg at 2.95–3.06 Å, 2 Cu at 3.12 Å
   Cu (0.000, 0.500, 0.831): 10 Mg at 2.92–3.09 Å, 2 Zn at 3.12 Å


MgZn3Cu2H14S2O18 polymorphs (±6 kcal/mol)

a) P1, 403.7 Å³ per formula unit, relative energy 1.7 kcal/mol
   Mg: 5 O at 1.98–2.16 Å
   Zn: 4 to 5 O at 1.89–2.10 Å
   Cu: 2 to 3 O at 1.87–2.43 Å
   H: 1 O at 0.96–0.99 Å
   S: 4 O at 1.46–1.49 Å
   O: 0 to 1 S at 1.46–1.49 Å, 0 to 2 Cu at 1.87–2.43 Å, 0 to 2 Zn at 1.89–2.10 Å, 0 to 1 Mg at 1.98–2.16 Å, 0 to 2 H at 0.96–0.99 Å

b) P1, 381.2 Å³ per formula unit, relative energy 0.0 kcal/mol
   Mg: 5 O at 1.92–2.13 Å
   Zn: 4 to 6 O at 1.92–2.30 Å
   Cu: 3 to 4 O at 1.90–2.43 Å
   H: 1 O at 0.96–0.99 Å
   S: 4 O at 1.45–1.49 Å
   O: 0 to 1 S at 1.45–1.49 Å, 0 to 2 Zn at 1.92–2.30 Å, 0 to 2 Cu at 1.90–2.43 Å, 0 to 1 Mg at 1.92–2.13 Å, 0 to 2 H at 0.96–0.99 Å

c) P1, 392.8 Å³ per formula unit, relative energy 3.8 kcal/mol
   Mg: 4 O at 1.88–1.98 Å
   Zn: 4 to 6 O at 1.92–2.18 Å
   Cu: 2 to 3 O at 1.86–2.32 Å
   H: 1 O at 0.96–0.98 Å
   S: 4 O at 1.46–1.49 Å
   O: 0 to 1 S at 1.46–1.49 Å, 0 to 2 Zn at 1.92–2.18 Å, 0 to 1 Mg at 1.88–1.98 Å, 0 to 2 H at 0.96–0.98 Å, 0 to 2 Cu at 1.86–2.32 Å